CaMg6NiO8 polymorphs (calculated, machine-learned potential, ±2 kcal/mol)

A) P4/mmm, 156.7 Å³ per formula unit, energy above the lowest 0.0 kcal/mol
   Ca: 6 O at 2.15–2.25 Å
   Mg: 6 O at 2.00–2.17 Å
   Ni: 6 O at 2.13–2.15 Å
   O: 2 to 6 Mg at 2.00–2.17 Å, 0 to 2 Ca at 2.15–2.25 Å, 0 to 2 Ni at 2.13–2.15 Å
B) P4/mmm, 157.1 Å³ per formula unit, energy above the lowest 0.8 kcal/mol
   Ca: 6 O at 2.15–2.25 Å
   Mg: 6 O at 2.06–2.19 Å
   Ni: 6 O at 2.00–2.15 Å
   O: 0 to 2 Ni at 2.00–2.15 Å, 4 to 6 Mg at 2.06–2.19 Å, 0 to 2 Ca at 2.15–2.25 Å

---

Relaxed crystal structures (±0.05 eV per atom)

### Ca3Ni2N4
Space group C2/c (No. 15), 36 atoms in the conventional cell
Cell: a = 10.450 Å, b = 8.298 Å, c = 5.371 Å, β = 91.93 °
Ca ×8 at 0.6222 0.3665 0.5486; neighbours 6 N at 2.43–2.85 Å
Ca ×4 at 0.5000 0.0961 0.2500; neighbours 6 N at 2.41–2.59 Å
Ni ×8 at 0.2937 0.8717 0.0843; neighbours 4 N at 1.90–1.98 Å
N ×8 at 0.6157 0.3256 0.0219; neighbours 2 Ni at 1.92–1.98 Å, 5 Ca at 2.52–2.85 Å
N ×8 at 0.3376 0.9266 0.4206; neighbours 2 Ni at 1.90–1.95 Å, 4 Ca at 2.41–2.47 Å
Volume 116.4 Å³ per formula unit, formation energy -3.25 eV per formula unit

### CaNiN
Space group P4_2/mmc (No. 131), 6 atoms in the conventional cell
Cell: a = 3.573 Å, c = 6.977 Å
Ca ×2 at 0.5000 0.5000 0.7500; neighbours 4 N at 2.50 Å
Ni ×2 at 0.0000 0.0000 0.0000; neighbours 2 N at 1.79 Å
N ×2 at 0.0000 0.5000 0.5000; neighbours 2 Ni at 1.79 Å, 4 Ca at 2.50 Å
Volume 44.5 Å³ per formula unit, formation energy -2.02 eV per formula unit

### Ca5NiN4
Space group P2/c (No. 13), 20 atoms in the conventional cell
Cell: a = 6.827 Å, b = 6.445 Å, c = 9.691 Å, β = 116.16 °
Ca ×4 at 0.6384 0.6404 0.6484; neighbours 4 N at 2.41–2.83 Å
Ca ×4 at 0.9711 0.7385 0.0203; neighbours 4 N at 2.40–2.64 Å
Ca ×2 at 0.5000 0.1908 0.7500; neighbours 4 N at 2.34–2.45 Å
Ni ×2 at 0.0000 0.9610 0.7500; neighbours 2 N at 1.73 Å
N ×4 at 0.2117 0.9598 0.6979; neighbours 1 Ni at 1.73 Å, 4 Ca at 2.34–2.64 Å
N ×4 at 0.2936 0.4635 0.5665; neighbours 6 Ca at 2.40–2.83 Å
Volume 191.4 Å³ per formula unit, formation energy -6.55 eV per formula unit

### Ca3Ni2N4
Space group Pnna (No. 52), 36 atoms in the conventional cell
Cell: a = 5.674 Å, b = 9.636 Å, c = 8.715 Å
Ca ×8 at 0.6082 0.6547 0.4131; neighbours 6 N at 2.32–3.08 Å
Ca ×4 at 0.7500 0.0000 0.4013; neighbours 6 N at 2.52–2.57 Å
Ni ×4 at 0.7500 0.0000 0.7329; neighbours 4 N at 1.87–1.92 Å
Ni ×4 at 0.6501 0.7500 0.7500; neighbours 4 N at 1.91–2.00 Å
N ×8 at 0.8851 0.8532 0.6231; neighbours 2 Ni at 1.87–2.00 Å, 5 Ca at 2.32–3.08 Å
N ×8 at 0.4878 0.9092 0.8283; neighbours 2 Ni at 1.91 Å, 4 Ca at 2.36–2.57 Å
Volume 119.1 Å³ per formula unit, formation energy -3.21 eV per formula unit

---

CaNi2O4 polymorphs (±7 meV/atom)

A) Pbcm, 69.7 Å³ per formula unit, energy above the lowest 27 meV/atom
   Ca: 8 O at 2.22–2.57 Å
   Ni: 5 O at 1.86–2.11 Å
   O: 2 to 3 Ni at 1.86–2.11 Å, 2 Ca at 2.22–2.57 Å

B) P2/c, 77.4 Å³ per formula unit, energy above the lowest 0 meV/atom
   Ca: 6 O at 2.29–2.42 Å
   Ni: 6 O at 1.86–2.17 Å
   O: 3 Ni at 1.86–2.17 Å, 1 to 2 Ca at 2.29–2.42 Å

C) P1, 79.7 Å³ per formula unit, energy above the lowest 184 meV/atom
   Ca: 5 to 6 O at 2.12–3.13 Å
   Ni: 3 to 6 O at 1.81–2.35 Å
   O: 2 to 3 Ni at 1.81–2.35 Å, 0 to 2 Ca at 2.12–3.13 Å